# Relaxed crystal structure (calculated, from a machine-learned potential, ±0.03 eV per atom)

### Rb4MgSe4O14
Space group P1 (No. 1), 23 atoms in the conventional cell
Cell: a = 7.683 Å, b = 7.685 Å, c = 7.816 Å, α = 81.87 °, β = 65.20 °, γ = 83.43 °
Rb ×1 at 0.7640 0.4157 0.6790; neighbours 8 O at 2.86–3.21 Å
Rb ×1 at 0.6476 0.1677 0.2781; neighbours 8 O at 2.80–3.26 Å
Rb ×1 at 0.2050 0.5184 0.1707; neighbours 7 O at 2.80–3.33 Å
Rb ×1 at 0.4173 0.9357 0.8494; neighbours 9 O at 2.79–3.63 Å
Mg ×1 at 0.2814 0.7366 0.5183; neighbours 5 O at 1.99–2.11 Å
Se ×1 at 0.2570 0.4079 0.7238; neighbours 3 O at 1.66–1.72 Å
Se ×1 at 0.1137 0.0489 0.2867; neighbours 4 O at 1.63–1.67 Å
Se ×1 at 0.6995 0.6459 0.1935; neighbours 4 O at 1.60–1.75 Å
Se ×1 at 0.8944 0.8976 0.8164; neighbours 4 O at 1.60–1.82 Å
O ×1 at 0.3512 0.5962 0.7352; neighbours 1 Se at 1.72 Å, 1 Mg at 2.11 Å, 3 Rb at 3.03–3.19 Å
O ×1 at 0.1772 0.8383 0.3296; neighbours 1 Se at 1.67 Å, 1 Mg at 1.99 Å, 2 Rb at 2.86–3.43 Å
O ×1 at 0.5971 0.5633 0.0839; neighbours 1 Se at 1.61 Å, 4 Rb at 2.85–3.63 Å
O ×1 at 0.7643 0.0698 0.8984; neighbours 1 Se at 1.60 Å, 3 Rb at 2.90–3.15 Å
O ×1 at 0.4463 0.2672 0.6452; neighbours 1 Se at 1.66 Å, 3 Rb at 2.79–2.93 Å
O ×1 at 0.3044 0.1593 0.2240; neighbours 1 Se at 1.63 Å, 3 Rb at 2.80–3.35 Å
O ×1 at 0.5601 0.7900 0.3332; neighbours 1 Se at 1.63 Å, 1 Mg at 2.07 Å, 1 Rb at 2.99 Å
O ×1 at 0.8084 0.7758 0.7244; neighbours 1 Se at 1.60 Å, 2 Rb at 2.91 Å
O ×1 at 0.2083 0.4923 0.5327; neighbours 1 Se at 1.71 Å, 1 Mg at 2.00 Å, 2 Rb at 2.82–3.21 Å
O ×1 at 0.9338 0.1169 0.4727; neighbours 1 Se at 1.63 Å, 2 Rb at 2.86–3.12 Å
O ×1 at 0.8065 0.5028 0.2927; neighbours 1 Se at 1.60 Å, 3 Rb at 2.81–3.01 Å
O ×1 at 0.1245 0.9150 0.7095; neighbours 1 Se at 1.62 Å, 1 Mg at 2.06 Å, 1 Rb at 2.91 Å
O ×1 at 0.0517 0.0620 0.1097; neighbours 1 Se at 1.63 Å, 2 Rb at 2.85–2.89 Å
O ×1 at 0.8947 0.7602 0.0262; neighbours 2 Se at 1.75–1.82 Å, 1 Rb at 3.33 Å
Volume 413.9 Å³ per formula unit, formation energy -34.21 eV per formula unit